Crystal structures (computed, from a machine-learned potential, ±0.05 eV per atom)

CrI2
Space group C2/m (No. 12), 6 atoms in the conventional cell
Cell: a = 7.477 Å, b = 3.922 Å, c = 7.456 Å, β = 114.86 °
Cr ×2 at 0.0000 0.0000 0.0000; neighbours 6 I at 2.75–3.19 Å
I ×4 at 0.2642 0.0000 0.7579; neighbours 3 Cr at 2.75–3.19 Å
Volume 99.2 Å³ per formula unit, formation energy -1.74 eV per formula unit

BaAs3
Space group C2/m (No. 12), 16 atoms in the conventional cell
Cell: a = 10.118 Å, b = 7.735 Å, c = 5.984 Å, β = 113.54 °
Ba ×4 at 0.8364 0.0000 0.1649; neighbours 12 As at 3.25–4.17 Å, 4 Ba at 4.05–4.48 Å
As ×8 at 0.6381 0.2674 0.3150; neighbours 2 As at 2.45–2.47 Å, 4 Ba at 3.25–3.51 Å
As ×4 at 0.5031 0.0000 0.2946; neighbours 3 As at 2.45–2.48 Å, 4 Ba at 3.44–4.17 Å
Volume 107.3 Å³ per formula unit, formation energy -3.04 eV per formula unit